Numbers of Cl neighbours of Cs, 558 sites with Cl alone (computed)

| neighbours | share |
| --- | --- |
| 12 | 66% |
| 8 | 8% |
| 10 | 7% |
| 6 | 6% |
| 9 | 6% |
| 11 | 5% |
| other | 1% |

* * *

Numbers of I neighbours of Cs, 274 sites with I alone

{"neighbours": "12", "share": "61%"}
{"neighbours": "9", "share": "12%"}
{"neighbours": "8", "share": "11%"}
{"neighbours": "6", "share": "7%"}
{"neighbours": "11", "share": "4%"}
{"neighbours": "10", "share": "3%"}
{"neighbours": "other", "share": "3%"}